# Relaxed crystal structure (computed, ±0.05 eV/atom)

### Re3H
Space group Fm-3m (No. 225), 16 atoms in the conventional cell
Cell: a = 5.939 Å
Re ×8 at 0.2500 0.7500 0.2500; neighbours 4 Re at 2.57 Å, 4 H at 2.57 Å
Re ×4 at 0.0000 0.0000 0.0000; neighbours 8 Re at 2.57 Å
H ×4 at 0.0000 0.5000 0.0000; neighbours 8 Re at 2.57 Å
Volume 52.4 Å³ per formula unit, formation energy 0.932 eV/atom
Same arrangement of atoms: Tl3Ge, Pt3Cl, AuBi3